## Relaxed crystal structures (computed, ±0.05 eV per atom)

### Li24Cr7Ti5O36
Space group P1 (No. 1), 72 atoms in the conventional cell
Cell: a = 4.968 Å, b = 4.968 Å, c = 28.403 Å, α = 89.76 °, β = 89.81 °, γ = 60.04 °
Li: neighbours 6 O at 1.98–2.26 Å
Ti: neighbours 6 O at 1.91–1.99 Å
Cr: neighbours 6 O at 1.84–1.97 Å
O: neighbours 0 to 1 Ti at 1.91–1.99 Å, 1 to 2 Cr at 1.84–1.97 Å, 4 Li at 1.98–2.26 Å
Volume 607.3 Å³ per formula unit, formation energy -180.08 eV per formula unit

### Al2O3
Space group P1 (No. 1), 40 atoms in the conventional cell
Cell: a = 5.495 Å, b = 5.521 Å, c = 14.110 Å, α = 87.41 °, β = 87.00 °, γ = 60.90 °
Al ×1 at 0.1753 0.6797 0.1703; neighbours 4 O at 1.77–1.80 Å
Al ×1 at 0.6846 0.1818 0.0306; neighbours 6 O at 1.82–2.17 Å
Al ×1 at 0.2000 0.1690 0.0522; neighbours 6 O at 1.82–2.01 Å
Al ×1 at 0.6720 0.6968 0.0537; neighbours 6 O at 1.82–1.99 Å
Al ×1 at 0.4859 0.9979 0.3747; neighbours 6 O at 1.93–1.97 Å
Al ×1 at 0.4852 0.4980 0.3755; neighbours 6 O at 1.83–1.93 Å
Al ×1 at 0.8333 0.3355 0.2133; neighbours 6 O at 1.85–2.01 Å
Al ×1 at 0.7965 0.3215 0.5754; neighbours 4 O at 1.73–1.78 Å
Al ×1 at 0.1173 0.9863 0.7370; neighbours 5 O at 1.80–1.97 Å
Al ×1 at 0.9873 0.9967 0.3756; neighbours 6 O at 1.83–1.94 Å
Al ×1 at 0.1398 0.6551 0.5430; neighbours 6 O at 1.79–2.07 Å
Al ×1 at 0.9868 0.4990 0.3743; neighbours 6 O at 1.83–1.91 Å
Al ×1 at 0.7630 0.7989 0.7068; neighbours 6 O at 1.78–2.20 Å
Al ×1 at 0.0235 0.5238 0.8856; neighbours 6 O at 1.85–2.00 Å
Al ×1 at 0.3789 0.3182 0.7178; neighbours 5 O at 1.81–1.98 Å
Al ×1 at 0.5060 0.9791 0.8879; neighbours 5 O at 1.79–1.95 Å
O ×1 at 0.5276 0.0285 0.1122; neighbours 3 Al at 1.82 Å
O ×1 at 0.0017 0.5025 0.1344; neighbours 4 Al at 1.77–2.01 Å
O ×1 at 0.6699 0.6491 0.3049; neighbours 4 Al at 1.83–2.01 Å
O ×1 at 0.1408 0.1784 0.3047; neighbours 4 Al at 1.83–1.99 Å
O ×1 at 0.8142 0.3261 0.4499; neighbours 4 Al at 1.77–1.93 Å
O ×1 at 0.5334 0.5053 0.1345; neighbours 4 Al at 1.78–2.17 Å
O ×1 at 0.0043 0.0350 0.1342; neighbours 4 Al at 1.78–2.16 Å
O ×1 at 0.9677 0.9679 0.6151; neighbours 4 Al at 1.78–2.14 Å
O ×1 at 0.3054 0.8174 0.4447; neighbours 4 Al at 1.84–2.03 Å
O ×1 at 0.6684 0.1775 0.3059; neighbours 4 Al at 1.85–1.96 Å
O ×1 at 0.1647 0.6503 0.7738; neighbours 4 Al at 1.80–2.20 Å
O ×1 at 0.4485 0.4655 0.6095; neighbours 3 Al at 1.73–1.81 Å
O ×1 at 0.1612 0.6708 0.2979; neighbours 4 Al at 1.80–1.94 Å
O ×1 at 0.8308 0.8169 0.4448; neighbours 4 Al at 1.83–2.06 Å
O ×1 at 0.3004 0.3450 0.4442; neighbours 4 Al at 1.83–2.07 Å
O ×1 at 0.3599 0.3212 0.9582; neighbours 4 Al at 1.90–1.95 Å
O ×1 at 0.7197 0.1246 0.7678; neighbours 3 Al at 1.81–1.96 Å
O ×1 at 0.9427 0.5148 0.6211; neighbours 3 Al at 1.78–1.90 Å
O ×1 at 0.8342 0.8493 0.9612; neighbours 4 Al at 1.90–1.93 Å
O ×1 at 0.1935 0.1923 0.8170; neighbours 4 Al at 1.84–1.98 Å
O ×1 at 0.4111 0.9965 0.6685; neighbours 3 Al at 1.80–1.86 Å
O ×1 at 0.7000 0.6742 0.8185; neighbours 3 Al at 1.78–1.85 Å
O ×1 at 0.3617 0.8559 0.9828; neighbours 3 Al at 1.79–1.82 Å
O ×1 at 0.8694 0.3642 0.9867; neighbours 4 Al at 1.82–2.00 Å
Volume 46.7 Å³ per formula unit, formation energy -16.77 eV per formula unit

### FeVH2O5
Space group P-1 (No. 2), 18 atoms in the conventional cell
Cell: a = 5.446 Å, b = 5.636 Å, c = 6.614 Å, α = 100.92 °, β = 95.15 °, γ = 107.10 °
V ×2 at 0.2594 0.6226 0.7554; neighbours 4 O at 1.66–1.78 Å
Fe ×2 at 0.6347 0.2182 0.6979; neighbours 6 O at 1.95–2.08 Å
H ×2 at 0.0780 0.1058 0.7030; neighbours 1 O at 0.97 Å
H ×2 at 0.8686 0.8499 0.7143; neighbours 1 O at 0.97 Å
O ×2 at 0.6453 0.6336 0.3384; neighbours 1 V at 1.70 Å, 1 Fe at 1.96 Å
O ×2 at 0.6114 0.2606 0.9945; neighbours 1 V at 1.66 Å, 1 Fe at 1.95 Å
O ×2 at 0.3730 0.8652 0.6177; neighbours 1 V at 1.78 Å, 2 Fe at 2.02–2.05 Å
O ×2 at 0.9081 0.0340 0.7421; neighbours 2 H at 0.97 Å, 1 Fe at 2.08 Å
O ×2 at 0.0743 0.4708 0.2730; neighbours 1 V at 1.72 Å, 1 Fe at 1.95 Å
Volume 94.1 Å³ per formula unit, formation energy -15.87 eV per formula unit

### AgMoH4NS4
Space group I-4 (No. 82), 22 atoms in the conventional cell
Cell: a = 7.870 Å, c = 5.775 Å
Ag ×2 at 0.5000 0.0000 0.2500; neighbours 4 S at 2.52 Å
Mo ×2 at 0.5000 0.0000 0.7500; neighbours 4 S at 2.21 Å
H ×8 at 0.9000 0.0391 0.8992; neighbours 1 N at 1.03 Å
S ×8 at 0.6193 0.2040 0.9563; neighbours 1 Mo at 2.21 Å, 1 Ag at 2.52 Å
N ×2 at 0.5000 0.5000 0.5000; neighbours 4 H at 1.03 Å
Volume 178.8 Å³ per formula unit, formation energy -3.86 eV per formula unit